Crystal structures (calculated, from a machine-learned potential, ±1.2 kcal/mol per atom)

### NaMgHg2
Space group P4/mmm (No. 123), 4 atoms in the conventional cell
Cell: a = 5.007 Å, c = 3.401 Å
Na ×1; neighbours 8 Hg at 3.03 Å, 2 Na at 3.40 Å, 4 Mg at 3.54 Å
Mg ×1; neighbours 8 Hg at 3.03 Å, 2 Mg at 3.40 Å, 4 Na at 3.54 Å
Hg ×2; neighbours 4 Mg at 3.03 Å, 4 Na at 3.03 Å
Volume 85.3 Å³ per formula unit, formation energy -23 kcal/mol

### NaMg2Hg
Space group Imm2 (No. 44), 8 atoms in the conventional cell
Cell: a = 4.464 Å, b = 4.493 Å, c = 8.906 Å
Na ×2; neighbours 4 Hg at 3.15 Å, 8 Mg at 3.16 Å
Mg ×2; neighbours 4 Na at 3.16 Å, 4 Mg at 3.16 Å, 4 Hg at 3.17 Å
Mg ×2; neighbours 4 Hg at 3.14–3.17 Å, 4 Mg at 3.16 Å, 4 Na at 3.17 Å
Hg ×2; neighbours 8 Mg at 3.14–3.17 Å, 4 Na at 3.15 Å
Volume 89.3 Å³ per formula unit, formation energy -7 kcal/mol

### NaMgHg2
Space group Fm-3m (No. 225), 16 atoms in the conventional cell
Cell: a = 6.992 Å
Na ×4; neighbours 8 Hg at 3.03 Å, 6 Mg at 3.50 Å
Mg ×4; neighbours 8 Hg at 3.03 Å, 6 Na at 3.50 Å
Hg ×8; neighbours 4 Mg at 3.03 Å, 4 Na at 3.03 Å
Volume 85.4 Å³ per formula unit, formation energy -23 kcal/mol

### MgHg2Sb4O12
Space group P1 (No. 1), 19 atoms in the conventional cell
Cell: a = 4.941 Å, b = 5.100 Å, c = 10.029 Å, α = 83.14 °, β = 84.31 °, γ = 88.66 °
Mg ×1; neighbours 4 O at 1.90–1.95 Å
Hg ×1; neighbours 4 O at 2.08–2.52 Å
Hg ×1; neighbours 6 O at 2.20–2.48 Å
Sb ×1; neighbours 6 O at 1.96–2.07 Å
Sb ×1; neighbours 6 O at 1.92–2.08 Å
Sb ×1; neighbours 6 O at 1.93–2.15 Å
Sb ×1; neighbours 3 O at 1.92–2.02 Å
O ×1; neighbours 2 Sb at 1.98 Å, 1 Hg at 2.36 Å
O ×1; neighbours 2 Sb at 1.92–2.06 Å, 1 Mg at 1.95 Å
O ×1; neighbours 2 Sb at 2.03–2.15 Å, 1 Hg at 2.08 Å
O ×1; neighbours 2 Sb at 1.94–2.02 Å, 1 Hg at 2.48 Å
O ×1; neighbours 1 Mg at 1.90 Å, 1 Sb at 1.92 Å, 1 Hg at 2.21 Å
O ×1; neighbours 2 Sb at 1.96–2.01 Å, 1 Hg at 2.52 Å
O ×1; neighbours 2 Sb at 2.02–2.05 Å, 1 Hg at 2.47 Å
O ×1; neighbours 2 Sb at 1.93–2.07 Å, 1 Hg at 2.34 Å
O ×1; neighbours 1 Sb at 1.92 Å, 1 Mg at 1.94 Å, 1 Hg at 2.20 Å
O ×1; neighbours 2 Sb at 1.96–2.02 Å
O ×1; neighbours 1 Mg at 1.94 Å, 1 Sb at 2.08 Å, 1 Hg at 2.09 Å
O ×1; neighbours 2 Sb at 1.99 Å, 1 Hg at 2.39 Å
Volume 249.7 Å³ per formula unit, formation energy -597 kcal/mol

### MgHgSb2O6
Space group Cm (No. 8), 20 atoms in the conventional cell
Cell: a = 5.746 Å, b = 8.872 Å, c = 5.794 Å, β = 98.98 °
Mg ×2; neighbours 4 O at 2.07–2.15 Å
Hg ×2; neighbours 3 O at 2.48–2.59 Å
Sb ×4; neighbours 6 O at 1.95–2.06 Å
O ×2; neighbours 2 Sb at 2.02 Å, 1 Mg at 2.15 Å
O ×2; neighbours 2 Sb at 2.00 Å, 1 Mg at 2.11 Å, 1 Hg at 2.59 Å
O ×4; neighbours 2 Sb at 1.95–1.99 Å, 1 Hg at 2.48 Å
O ×4; neighbours 2 Sb at 2.01–2.06 Å, 1 Mg at 2.07 Å
Volume 145.9 Å³ per formula unit, formation energy -353 kcal/mol

### MgHg2Ti2O6
Space group R3 (No. 146), 33 atoms in the conventional cell
Cell: a = 5.280 Å, c = 22.169 Å
Mg ×3; neighbours 6 O at 2.09 Å
Ti ×3; neighbours 6 O at 1.85–2.15 Å
Ti ×3; neighbours 3 O at 1.79 Å, 1 Hg at 2.67 Å
Hg ×3; neighbours 3 O at 2.14 Å
Hg ×3; neighbours 3 O at 2.51 Å, 1 Ti at 2.67 Å
O ×9; neighbours 1 Ti at 1.85 Å, 1 Mg at 2.09 Å, 2 Hg at 2.14–2.51 Å
O ×9; neighbours 2 Ti at 1.79–2.15 Å, 1 Mg at 2.09 Å
Volume 178.4 Å³ per formula unit, formation energy -552 kcal/mol

### MgHg2Ti2O6
Space group P1 (No. 1), 11 atoms in the conventional cell
Cell: a = 5.716 Å, b = 5.770 Å, c = 5.886 Å, α = 73.36 °, β = 61.90 °, γ = 73.65 °
Mg ×1; neighbours 4 O at 1.96–2.02 Å
Ti ×1; neighbours 5 O at 1.73–2.05 Å
Ti ×1; neighbours 4 O at 1.76–1.89 Å
Hg ×1; neighbours 1 O at 2.78 Å
Hg ×1; neighbours 5 O at 2.06–2.78 Å
O ×1; neighbours 2 Ti at 1.81–1.93 Å, 1 Hg at 2.65 Å
O ×1; neighbours 1 Ti at 1.76 Å, 1 Hg at 2.08 Å
O ×1; neighbours 2 Ti at 1.89–2.00 Å, 1 Mg at 2.01 Å, 1 Hg at 2.66 Å
O ×1; neighbours 2 Ti at 1.85–2.05 Å, 1 Mg at 2.02 Å
O ×1; neighbours 1 Ti at 1.92 Å, 1 Mg at 1.96 Å, 1 Hg at 2.06 Å
O ×1; neighbours 1 Ti at 1.73 Å, 1 Mg at 1.99 Å, 2 Hg at 2.78 Å
Volume 161.6 Å³ per formula unit, formation energy -571 kcal/mol

### MgHg8W8O28
Space group P1 (No. 1), 45 atoms in the conventional cell
Cell: a = 7.217 Å, b = 7.263 Å, c = 14.436 Å, α = 90.23 °, β = 104.20 °, γ = 117.29 °
Mg ×1; neighbours 5 O at 1.98–2.46 Å
Hg ×1; neighbours 2 O at 2.19–2.30 Å, 1 Hg at 2.56 Å
Hg ×1; neighbours 2 O at 2.11–2.69 Å, 1 Hg at 2.53 Å
Hg ×1; neighbours 2 O at 2.09–2.64 Å, 1 Hg at 2.54 Å
Hg ×1; neighbours 2 O at 2.16–2.72 Å, 1 Hg at 2.54 Å
Hg ×1; neighbours 1 O at 2.11 Å, 1 Hg at 2.52 Å
Hg ×1; neighbours 2 O at 2.11–2.60 Å, 1 Hg at 2.52 Å
Hg ×1; neighbours 2 O at 2.08–2.65 Å, 1 Hg at 2.56 Å
Hg ×1; neighbours 1 O at 2.13 Å, 1 Hg at 2.53 Å
W ×1; neighbours 6 O at 1.77–2.09 Å
W ×1; neighbours 6 O at 1.72–2.23 Å
W ×1; neighbours 6 O at 1.71–2.26 Å
W ×1; neighbours 6 O at 1.73–2.21 Å
W ×1; neighbours 6 O at 1.79–2.07 Å
W ×1; neighbours 6 O at 1.73–2.20 Å
W ×1; neighbours 6 O at 1.71–2.34 Å
W ×1; neighbours 6 O at 1.75–2.17 Å
O ×1; neighbours 1 W at 1.77 Å, 1 Mg at 2.10 Å
O ×1; neighbours 2 W at 2.00–2.09 Å, 1 Hg at 2.16 Å
O ×1; neighbours 1 W at 1.72 Å, 1 Hg at 2.72 Å
O ×1; neighbours 1 Mg at 1.98 Å, 2 W at 1.99–2.01 Å
O ×1; neighbours 2 W at 1.94–2.26 Å, 1 Hg at 2.11 Å
O ×1; neighbours 2 W at 1.98–2.23 Å, 2 Hg at 2.13–2.65 Å
O ×1; neighbours 1 W at 1.71 Å, 1 Hg at 2.64 Å
O ×1; neighbours 2 W at 1.86–1.98 Å
O ×1; neighbours 2 W at 1.95–2.21 Å, 1 Hg at 2.09 Å
O ×1; neighbours 2 W at 1.88–1.91 Å
O ×1; neighbours 2 W at 1.89–1.93 Å
O ×1; neighbours 2 W at 1.95–2.00 Å, 1 Mg at 2.10 Å
O ×1; neighbours 2 W at 1.88–1.94 Å
O ×1; neighbours 1 W at 1.79 Å, 1 Mg at 2.04 Å
O ×1; neighbours 1 W at 1.73 Å, 1 Hg at 2.69 Å
O ×1; neighbours 2 W at 1.89 Å
O ×1; neighbours 2 W at 1.86–1.96 Å
O ×1; neighbours 2 W at 1.89–1.97 Å, 1 Mg at 2.46 Å
O ×1; neighbours 2 W at 1.86–1.97 Å
O ×1; neighbours 2 W at 1.97–2.07 Å, 1 Hg at 2.11 Å
O ×1; neighbours 2 W at 1.87–1.91 Å
O ×1; neighbours 1 W at 1.73 Å, 1 Hg at 2.60 Å
O ×1; neighbours 2 W at 1.94–2.34 Å, 1 Hg at 2.19 Å
O ×1; neighbours 2 W at 1.98–2.20 Å, 1 Hg at 2.08 Å
O ×1; neighbours 2 W at 1.86–1.98 Å
O ×1; neighbours 1 W at 1.71 Å
O ×1; neighbours 2 W at 1.98–2.17 Å, 1 Hg at 2.11 Å
O ×1; neighbours 1 W at 1.75 Å, 1 Hg at 2.30 Å
Volume 645.9 Å³ per formula unit, formation energy -1782 kcal/mol